# Crystal structures (calculated, machine-learned potential, ±0.03 eV per atom)

Cu64O
Space group Amm2 (No. 38), 130 atoms in the conventional cell
Cell: a = 10.252 Å, b = 10.242 Å, c = 14.440 Å
Cu ×4 at 0.3735 0.0000 0.3104; neighbours 12 Cu at 2.53–2.59 Å
Cu ×8 at 0.2473 0.6263 0.4369; neighbours 12 Cu at 2.52–2.60 Å
Cu ×4 at 0.3733 0.0000 0.8100; neighbours 12 Cu at 2.53–2.60 Å
Cu ×8 at 0.1234 0.7493 0.3135; neighbours 12 Cu at 2.51–2.57 Å
Cu ×8 at 0.2482 0.1244 0.6872; neighbours 12 Cu at 2.53–2.58 Å
Cu ×4 at 0.0000 0.8743 0.1893; neighbours 12 Cu at 2.50–2.58 Å
Cu ×4 at 0.1250 0.0000 0.5620; neighbours 12 Cu at 2.54–2.56 Å
Cu ×4 at 0.1239 0.0000 0.3146; neighbours 12 Cu at 2.54–2.57 Å
Cu ×8 at 0.3713 0.7528 0.3092; neighbours 12 Cu at 2.40–2.64 Å
Cu ×4 at 0.3515 0.0000 0.0738; neighbours 1 O at 1.85 Å, 9 Cu at 2.38–2.61 Å
Cu ×4 at 0.3750 0.0000 0.5629; neighbours 12 Cu at 2.53–2.56 Å
Cu ×4 at 0.1246 0.0000 0.8127; neighbours 12 Cu at 2.54 Å
Cu ×4 at 0.0000 0.1247 0.6873; neighbours 12 Cu at 2.54 Å
Cu ×4 at 0.5000 0.1253 0.6877; neighbours 12 Cu at 2.54–2.58 Å
Cu ×8 at 0.1245 0.2503 0.5624; neighbours 12 Cu at 2.54–2.57 Å
Cu ×4 at 0.5000 0.6474 0.4258; neighbours 1 O at 1.86 Å, 9 Cu at 2.39–2.61 Å
Cu ×4 at 0.5000 0.8803 0.4361; neighbours 12 Cu at 2.39–2.61 Å
Cu ×8 at 0.3732 0.2469 0.5633; neighbours 12 Cu at 2.53–2.61 Å
Cu ×4 at 0.0000 0.6247 0.4376; neighbours 12 Cu at 2.53–2.56 Å
Cu ×4 at 0.5000 0.8743 0.1881; neighbours 12 Cu at 2.52–2.62 Å
Cu ×8 at 0.2443 0.8725 0.1901; neighbours 12 Cu at 2.39–2.62 Å
Cu ×8 at 0.2507 0.8752 0.4373; neighbours 12 Cu at 2.54–2.57 Å
Cu ×4 at 0.1193 0.0000 0.0633; neighbours 12 Cu at 2.38–2.59 Å
Cu ×4 at 0.0000 0.8746 0.4385; neighbours 12 Cu at 2.54–2.57 Å
O ×2 at 0.5000 0.0000 0.0006; neighbours 4 Cu at 1.85 Å
Volume 758.1 Å³ per formula unit, formation energy 0.37 eV per formula unit

CuO
Space group P4/mmm (No. 123), 6 atoms in the conventional cell
Cell: a = 4.158 Å, c = 3.810 Å
Cu ×1 at 0.5000 0.5000 0.0000; neighbours 6 O at 1.91–2.08 Å
Cu ×2 at 0.5000 0.0000 0.5000; neighbours 4 O at 1.91–2.08 Å
O ×2 at 0.5000 0.0000 0.0000; neighbours 4 Cu at 1.91–2.08 Å
O ×1 at 0.5000 0.5000 0.5000; neighbours 6 Cu at 1.91–2.08 Å
Volume 22.0 Å³ per formula unit, formation energy -0.89 eV per formula unit

Cu5O7
Space group P-1 (No. 2), 24 atoms in the conventional cell
Cell: a = 2.980 Å, b = 5.086 Å, c = 16.994 Å, α = 89.88 °, β = 90.00 °, γ = 80.76 °
Cu ×2 at 0.7038 0.5561 0.4258; neighbours 4 O at 1.83–1.92 Å
Cu ×1 at 0.0000 0.0000 0.5000; neighbours 6 O at 1.94–2.20 Å
Cu ×1 at 0.0000 0.0000 0.0000; neighbours 6 O at 1.94–2.19 Å
Cu ×2 at 0.2960 0.4450 0.9259; neighbours 4 O at 1.83–1.92 Å
Cu ×2 at 0.5945 0.8996 0.8491; neighbours 6 O at 1.87–2.35 Å
Cu ×2 at 0.4052 0.1026 0.3490; neighbours 6 O at 1.87–2.35 Å
O ×2 at 0.4789 0.2757 0.0242; neighbours 5 Cu at 1.87–2.35 Å
O ×2 at 0.5209 0.7240 0.5242; neighbours 5 Cu at 1.87–2.35 Å
O ×2 at 0.8419 0.3479 0.1619; neighbours 3 Cu at 1.83–1.96 Å
O ×2 at 0.1584 0.6498 0.6620; neighbours 3 Cu at 1.83–1.96 Å
O ×2 at 0.9367 0.8606 0.1050; neighbours 4 Cu at 1.88–2.14 Å
O ×2 at 0.0638 0.1378 0.6050; neighbours 4 Cu at 1.88–2.15 Å
O ×2 at 0.4302 0.9407 0.2502; neighbours 2 Cu at 1.87 Å
Volume 127.1 Å³ per formula unit, formation energy -4.34 eV per formula unit

Cu3O4
Space group Fm-3m (No. 225), 56 atoms in the conventional cell
Cell: a = 8.890 Å
Cu ×24 at 0.2500 0.0000 0.7500; neighbours 4 O at 1.85 Å
O ×32 at 0.1428 0.3572 0.6428; neighbours 3 Cu at 1.85 Å
Volume 87.8 Å³ per formula unit, formation energy -2.80 eV per formula unit

Cu8O7
Space group C2 (No. 5), 30 atoms in the conventional cell
Cell: a = 8.138 Å, b = 8.129 Å, c = 6.455 Å, β = 128.47 °
Cu ×4 at 0.5071 0.5048 0.2587; neighbours 4 O at 1.90–1.97 Å
Cu ×4 at 0.2394 0.7504 0.2331; neighbours 3 O at 1.86–1.97 Å
Cu ×4 at 0.0086 0.5017 0.7653; neighbours 3 O at 1.86–1.98 Å
Cu ×4 at 0.7531 0.7510 0.2582; neighbours 4 O at 1.90–1.97 Å
O ×4 at 0.7448 0.3786 0.9935; neighbours 4 Cu at 1.89–1.94 Å
O ×2 at 0.0000 0.1301 0.0000; neighbours 4 Cu at 1.93 Å
O ×2 at 0.0000 0.3714 0.5000; neighbours 4 Cu at 1.97 Å
O ×4 at 0.7670 0.6253 0.5301; neighbours 4 Cu at 1.86–1.97 Å
O ×2 at 0.0000 0.8770 0.5000; neighbours 4 Cu at 1.90 Å
Volume 167.2 Å³ per formula unit, formation energy -9.92 eV per formula unit

CuPO4
Space group I-4 (No. 82), 12 atoms in the conventional cell
Cell: a = 5.449 Å, c = 4.635 Å
Cu ×2 at 0.0000 0.0000 0.5000; neighbours 4 O at 1.82 Å
P ×2 at 0.5000 0.0000 0.2500; neighbours 4 O at 1.54 Å
O ×8 at 0.3056 0.8733 0.4398; neighbours 1 P at 1.54 Å, 1 Cu at 1.82 Å
Volume 68.8 Å³ per formula unit, formation energy -9.35 eV per formula unit